## Crystal structures (calculated, machine-learned potential, ±0.03 eV per atom)

### Na3CaFe4Si8O24
Space group C2 (No. 5), 80 atoms in the conventional cell
Cell: a = 11.481 Å, b = 8.808 Å, c = 10.919 Å, β = 119.49 °
Na ×4 at 0.0006 0.8342 0.2544; neighbours 6 O at 2.31–2.56 Å
Na ×2 at 0.5000 0.9105 0.0000; neighbours 6 O at 2.28–2.54 Å
Ca ×2 at 0.5000 0.9124 0.5000; neighbours 6 O at 2.30–2.51 Å
Fe ×4 at 0.4996 0.7179 0.2423; neighbours 6 O at 1.90–2.21 Å
Fe ×2 at 0.5000 0.5241 0.5000; neighbours 6 O at 1.92–2.23 Å
Fe ×2 at 0.5000 0.4697 0.0000; neighbours 4 O at 1.94–2.07 Å
Si ×4 at 0.7332 0.5950 0.7189; neighbours 4 O at 1.62–1.67 Å
Si ×4 at 0.7312 0.6500 0.9688; neighbours 4 O at 1.62–1.67 Å
Si ×4 at 0.7313 0.6039 0.2198; neighbours 4 O at 1.59–1.69 Å
Si ×4 at 0.7314 0.6597 0.4699; neighbours 4 O at 1.62–1.68 Å
O ×4 at 0.6068 0.5399 0.4008; neighbours 1 Si at 1.63 Å, 2 Fe at 2.00–2.21 Å, 1 Na at 2.33 Å
O ×4 at 0.6058 0.7129 0.6505; neighbours 1 Si at 1.64 Å, 2 Fe at 2.06–2.23 Å, 1 Ca at 2.30 Å
O ×4 at 0.8216 0.6090 0.8910; neighbours 2 Si at 1.64–1.67 Å, 1 Na at 2.50 Å
O ×4 at 0.3463 0.8102 0.0867; neighbours 1 Si at 1.62 Å, 1 Fe at 1.92 Å, 1 Na at 2.54 Å
O ×4 at 0.6038 0.5344 0.8982; neighbours 1 Si at 1.63 Å, 2 Fe at 2.07–2.14 Å, 1 Na at 2.31 Å
O ×4 at 0.6480 0.8171 0.4220; neighbours 1 Si at 1.62 Å, 1 Fe at 2.06 Å, 1 Ca at 2.40 Å
O ×4 at 0.3219 0.1401 0.1414; neighbours 2 Si at 1.65–1.67 Å, 1 Na at 2.48 Å
O ×4 at 0.1738 0.6170 0.6033; neighbours 2 Si at 1.68 Å, 1 Ca at 2.51 Å
O ×4 at 0.8478 0.9374 0.3393; neighbours 1 Si at 1.62 Å, 1 Fe at 1.92 Å, 1 Na at 2.52 Å
O ×4 at 0.6181 0.7329 0.1687; neighbours 1 Si at 1.61 Å, 1 Fe at 1.90 Å, 1 Na at 2.28 Å
O ×4 at 0.8229 0.6399 0.6420; neighbours 2 Si at 1.65–1.67 Å, 1 Na at 2.46 Å
O ×4 at 0.8370 0.9407 0.8214; neighbours 1 Si at 1.59 Å, 1 Fe at 1.94 Å, 1 Na at 2.56 Å
Volume 480.5 Å³ per formula unit, formation energy -102.04 eV per formula unit

### NaCa3FeSi8O24
Space group P1 (No. 1), 37 atoms in the conventional cell
Cell: a = 5.168 Å, b = 8.804 Å, c = 9.743 Å, α = 90.75 °, β = 90.13 °, γ = 92.88 °
Na ×1 at 0.0067 0.1499 0.5175; neighbours 7 O at 2.36–2.56 Å
Ca ×1 at 0.5219 0.8105 0.5075; neighbours 8 O at 2.37–2.58 Å
Ca ×1 at 0.9952 0.1459 0.9982; neighbours 6 O at 2.22–2.50 Å
Ca ×1 at 0.5152 0.8680 0.9874; neighbours 6 O at 2.25–2.68 Å
Fe ×1 at 0.4904 0.4205 0.4902; neighbours 6 O at 1.81–2.19 Å
Si ×1 at 0.4919 0.1511 0.2638; neighbours 4 O at 1.62–1.66 Å
Si ×1 at 0.6926 0.5665 0.7681; neighbours 4 O at 1.60–1.63 Å
Si ×1 at 0.4932 0.1504 0.7466; neighbours 4 O at 1.58–1.68 Å
Si ×1 at 0.2972 0.5893 0.2208; neighbours 4 O at 1.58–1.65 Å
Si ×1 at 0.0119 0.8461 0.7661; neighbours 4 O at 1.58–1.68 Å
Si ×1 at 0.7733 0.4304 0.2175; neighbours 4 O at 1.61–1.66 Å
Si ×1 at 0.0671 0.8941 0.2257; neighbours 5 O at 1.60–1.81 Å
Si ×1 at 0.1917 0.4142 0.7609; neighbours 4 O at 1.61–1.64 Å
O ×1 at 0.2872 0.0470 0.1708; neighbours 2 Si at 1.63–1.81 Å, 2 Ca at 2.45–2.68 Å
O ×1 at 0.6569 0.5724 0.6048; neighbours 1 Si at 1.60 Å, 1 Fe at 1.90 Å, 1 Ca at 2.44 Å
O ×1 at 0.6483 0.0848 0.8705; neighbours 1 Si at 1.58 Å, 2 Ca at 2.22–2.31 Å
O ×1 at 0.3494 0.5923 0.3809; neighbours 1 Si at 1.58 Å, 1 Fe at 2.02 Å, 1 Ca at 2.40 Å
O ×1 at 0.1418 0.9364 0.8915; neighbours 1 Si at 1.58 Å, 2 Ca at 2.25 Å
O ×1 at 0.7758 0.4236 0.3827; neighbours 1 Si at 1.61 Å, 1 Fe at 1.81 Å
O ×1 at 0.8230 0.9513 0.1425; neighbours 1 Si at 1.60 Å, 2 Ca at 2.28–2.37 Å
O ×1 at 0.2018 0.4087 0.5957; neighbours 1 Si at 1.61 Å, 1 Fe at 1.81 Å, 1 Na at 2.55 Å
O ×1 at 0.3454 0.2598 0.3701; neighbours 1 Si at 1.62 Å, 1 Fe at 1.94 Å, 1 Na at 2.44 Å
O ×1 at 0.7730 0.7336 0.8332; neighbours 2 Si at 1.63–1.68 Å, 1 Ca at 2.36 Å
O ×1 at 0.6433 0.2581 0.6338; neighbours 1 Si at 1.63 Å, 1 Fe at 2.19 Å, 1 Na at 2.42 Å
O ×1 at 0.2384 0.7557 0.1555; neighbours 2 Si at 1.65–1.68 Å, 1 Ca at 2.37 Å
O ×1 at 0.2000 0.7489 0.6731; neighbours 1 Si at 1.60 Å, 1 Ca at 2.37 Å
O ×1 at 0.6842 0.2564 0.1627; neighbours 2 Si at 1.66 Å, 1 Ca at 2.50 Å
O ×1 at 0.9194 0.7871 0.3567; neighbours 1 O at 1.55 Å, 1 Si at 1.75 Å, 1 Ca at 2.54 Å
O ×1 at 0.2459 0.2430 0.8140; neighbours 2 Si at 1.64–1.68 Å, 1 Ca at 2.36 Å
O ×1 at 0.6599 0.0464 0.3667; neighbours 1 Si at 1.65 Å, 1 Na at 2.45 Å, 1 Ca at 2.58 Å
O ×1 at 0.9118 0.4534 0.8207; neighbours 2 Si at 1.61–1.63 Å
O ×1 at 0.3825 0.0394 0.6223; neighbours 1 Si at 1.63 Å, 1 Ca at 2.43 Å, 1 Na at 2.44 Å
O ×1 at 0.0653 0.4687 0.1640; neighbours 2 Si at 1.62–1.65 Å
O ×1 at 0.8744 0.9291 0.6395; neighbours 1 Si at 1.62 Å, 1 Na at 2.36 Å, 1 Ca at 2.41 Å
O ×1 at 0.5703 0.5426 0.1485; neighbours 2 Si at 1.63–1.65 Å
O ×1 at 0.1378 0.9091 0.3920; neighbours 1 O at 1.55 Å, 1 Si at 1.66 Å, 1 Ca at 2.48 Å, 1 Na at 2.56 Å
O ×1 at 0.4158 0.5202 0.8377; neighbours 2 Si at 1.62 Å
Volume 442.8 Å³ per formula unit, formation energy -97.86 eV per formula unit


## Crystal structures (±0.7 kcal/mol per atom)

### NaCaFeSi4O12
Space group P1 (No. 1), 19 atoms in the conventional cell
Cell: a = 5.237 Å, b = 6.303 Å, c = 6.790 Å, α = 84.79 °, β = 77.56 °, γ = 76.18 °
Na ×1 at 0.2663 0.2913 0.7063; neighbours 7 O at 2.30–2.72 Å
Ca ×1 at 0.6918 0.7059 0.2729; neighbours 7 O at 2.25–2.74 Å
Fe ×1 at 0.7616 0.0928 0.9131; neighbours 6 O at 1.79–2.08 Å
Si ×1 at 0.7387 0.6222 0.7905; neighbours 4 O at 1.61–1.64 Å
Si ×1 at 0.7694 0.1821 0.3869; neighbours 4 O at 1.59–1.70 Å
Si ×1 at 0.2781 0.3537 0.2127; neighbours 4 O at 1.60–1.67 Å
Si ×1 at 0.2178 0.8113 0.6241; neighbours 4 O at 1.57–1.67 Å
O ×1 at 0.8175 0.3828 0.8992; neighbours 1 Si at 1.62 Å, 1 Fe at 1.91 Å, 1 Na at 2.39 Å
O ×1 at 0.7067 0.1044 0.6181; neighbours 1 Si at 1.59 Å, 1 Fe at 2.08 Å, 1 Na at 2.30 Å
O ×1 at 0.2236 0.5967 0.0908; neighbours 1 Si at 1.67 Å, 1 Ca at 2.74 Å
O ×1 at 0.2975 0.9254 0.4125; neighbours 1 Si at 1.57 Å, 1 Ca at 2.26 Å
O ×1 at 0.6756 0.8135 0.9476; neighbours 1 Si at 1.61 Å, 1 Fe at 1.90 Å, 1 Ca at 2.26 Å
O ×1 at 0.8266 0.0222 0.2064; neighbours 1 Si at 1.59 Å, 1 Fe at 2.08 Å, 1 Ca at 2.25 Å
O ×1 at 0.3950 0.2113 0.0160; neighbours 1 Si at 1.60 Å, 1 Fe at 1.89 Å, 1 Na at 2.32 Å
O ×1 at 0.1065 0.9772 0.8129; neighbours 1 Si at 1.65 Å, 1 Fe at 1.79 Å, 1 Na at 2.33 Å
O ×1 at 0.4984 0.6397 0.6684; neighbours 2 Si at 1.63–1.67 Å, 1 Ca at 2.69 Å, 1 Na at 2.72 Å
O ×1 at 0.9821 0.3461 0.3441; neighbours 2 Si at 1.62–1.66 Å, 1 Ca at 2.48 Å
O ×1 at 0.4857 0.3672 0.3546; neighbours 2 Si at 1.62–1.70 Å, 1 Na at 2.48 Å, 1 Ca at 2.58 Å
O ×1 at 0.0109 0.6505 0.6265; neighbours 2 Si at 1.64 Å, 1 Na at 2.42 Å
Volume 212.4 Å³ per formula unit, formation energy -1134 kcal/mol

### Na3CaFe4Si8O24
Space group P1 (No. 1), 120 atoms in the conventional cell
Cell: a = 7.471 Å, b = 9.231 Å, c = 19.587 Å, α = 100.84 °, β = 93.91 °, γ = 102.55 °
Na: neighbours 8 O at 2.35–2.88 Å
Ca: neighbours 8 O at 2.32–2.76 Å
Fe: neighbours 6 O at 1.91–2.16 Å
Si: neighbours 4 O at 1.58–1.67 Å
O: neighbours 1 to 2 Si at 1.58–1.67 Å, 0 to 2 Fe at 1.91–2.16 Å, 0 to 2 Na at 2.35–2.88 Å, 0 to 1 Ca at 2.32–2.76 Å
Volume 428.9 Å³ per formula unit, formation energy -2561 kcal/mol

### Na3Ca2Fe5Si10O30
Space group P1 (No. 1), 100 atoms in the conventional cell
Cell: a = 9.329 Å, b = 10.196 Å, c = 12.144 Å, α = 109.22 °, β = 94.48 °, γ = 92.88 °
Na: neighbours 8 O at 2.29–3.02 Å
Ca: neighbours 8 O at 2.31–3.06 Å
Fe: neighbours 6 O at 1.90–2.51 Å
Si: neighbours 4 O at 1.57–1.79 Å
O: neighbours 1 to 2 Si at 1.57–1.79 Å, 0 to 2 Fe at 1.90–2.51 Å, 0 to 2 Na at 2.29–3.02 Å, 0 to 1 Ca at 2.31–3.06 Å
Volume 541.9 Å³ per formula unit, formation energy -3221 kcal/mol

### NaCaFe3TiO8
Space group Pmn2_1 (No. 31), 28 atoms in the conventional cell
Cell: a = 2.973 Å, b = 9.135 Å, c = 10.692 Å
Na ×2 at 0.5000 0.0061 0.8452; neighbours 8 O at 2.38–2.57 Å
Ca ×2 at 0.5000 0.5076 0.6572; neighbours 8 O at 2.34–2.52 Å
Ti ×2 at 0.5000 0.1625 0.1022; neighbours 6 O at 1.92–2.02 Å
Fe ×2 at 0.5000 0.1830 0.6127; neighbours 6 O at 1.97–2.06 Å
Fe ×2 at 0.5000 0.6900 0.8924; neighbours 6 O at 1.98–2.09 Å
Fe ×2 at 0.5000 0.6669 0.3915; neighbours 6 O at 1.96–2.09 Å
O ×2 at 0.5000 0.8677 0.4850; neighbours 2 Ti at 1.96 Å, 1 Fe at 2.09 Å, 2 Na at 2.40 Å
O ×2 at 0.5000 0.3644 0.0253; neighbours 1 Ti at 2.02 Å, 2 Fe at 2.08 Å, 2 Ca at 2.36 Å
O ×2 at 0.5000 0.7733 0.7107; neighbours 2 Ti at 1.97 Å, 1 Fe at 2.09 Å, 1 Ca at 2.49 Å, 1 Na at 2.57 Å
O ×2 at 0.5000 0.2748 0.7833; neighbours 3 Fe at 1.96–2.01 Å, 1 Ca at 2.52 Å, 1 Na at 2.54 Å
O ×2 at 0.5000 0.1731 0.4283; neighbours 3 Fe at 1.97 Å, 2 Na at 2.38 Å
O ×2 at 0.5000 0.6663 0.0764; neighbours 3 Fe at 1.98–2.06 Å, 2 Ca at 2.34 Å
O ×2 at 0.5000 0.9612 0.1530; neighbours 1 Ti at 1.92 Å, 2 Fe at 2.03 Å, 2 Na at 2.55 Å
O ×2 at 0.5000 0.4567 0.3369; neighbours 3 Fe at 2.01–2.09 Å, 2 Ca at 2.45 Å
Volume 145.2 Å³ per formula unit, formation energy -757 kcal/mol

### Na3CaFe5Ti3O16
Space group Pm (No. 6), 28 atoms in the conventional cell
Cell: a = 8.491 Å, b = 4.179 Å, c = 8.836 Å, β = 90.46 °
Na ×1 at 0.7048 0.5000 0.0594; neighbours 6 O at 2.09–2.94 Å
Na ×1 at 0.1764 0.5000 0.4424; neighbours 6 O at 2.08–2.85 Å
Na ×1 at 0.1944 0.0000 0.7426; neighbours 6 O at 2.10–2.31 Å
Ca ×1 at 0.6948 0.0000 0.7582; neighbours 6 O at 2.13–2.29 Å
Ti ×1 at 0.2076 0.5000 0.0244; neighbours 6 O at 1.63–2.30 Å
Ti ×1 at 0.6935 0.5000 0.4796; neighbours 6 O at 1.64–2.23 Å
Ti ×1 at 0.4601 0.0000 0.0674; neighbours 5 O at 1.70–2.20 Å
Fe ×1 at 0.9799 0.5000 0.7568; neighbours 5 O at 1.89–2.14 Å
Fe ×1 at 0.4338 0.5000 0.7296; neighbours 6 O at 1.91–2.31 Å
Fe ×1 at 0.3951 0.0000 0.4711; neighbours 5 O at 1.88–2.15 Å
Fe ×1 at 0.9484 0.0000 0.4358; neighbours 5 O at 1.80–2.28 Å
Fe ×1 at 0.9224 0.0000 0.0326; neighbours 5 O at 1.78–2.17 Å
O ×1 at 0.2021 0.5000 0.7641; neighbours 2 Fe at 1.89–1.99 Å, 3 Na at 2.10–2.85 Å, 1 Ti at 2.30 Å
O ×1 at 0.7124 0.5000 0.2954; neighbours 1 Ti at 1.64 Å, 1 Na at 2.09 Å
O ×1 at 0.9297 0.5000 0.5384; neighbours 3 Fe at 1.97–2.28 Å, 1 Ti at 2.07 Å, 1 Na at 2.27 Å
O ×1 at 0.2095 0.5000 0.2090; neighbours 1 Ti at 1.63 Å, 1 Na at 2.08 Å
O ×1 at 0.9686 0.5000 0.9844; neighbours 3 Fe at 2.01–2.17 Å, 1 Ti at 2.06 Å, 1 Na at 2.34 Å
O ×1 at 0.4494 0.5000 0.5002; neighbours 3 Fe at 2.03–2.15 Å, 1 Ti at 2.08 Å, 1 Na at 2.37 Å
O ×1 at 0.6587 0.5000 0.7297; neighbours 1 Fe at 1.91 Å, 2 Ca at 2.13 Å, 1 Ti at 2.23 Å, 1 Na at 2.94 Å
O ×1 at 0.4413 0.5000 0.9909; neighbours 3 Ti at 2.01–2.20 Å, 1 Fe at 2.31 Å, 1 Na at 2.31 Å
O ×1 at 0.6804 0.0000 0.0138; neighbours 1 Ti at 1.93 Å, 1 Fe at 2.06 Å, 2 Na at 2.14 Å, 1 Ca at 2.26 Å
O ×1 at 0.9503 0.0000 0.8014; neighbours 3 Fe at 2.06–2.14 Å, 1 Na at 2.14 Å, 1 Ca at 2.20 Å
O ×1 at 0.1748 0.0000 0.4851; neighbours 2 Fe at 1.88–1.97 Å, 3 Na at 2.12–2.28 Å
O ×1 at 0.2413 0.0000 0.0008; neighbours 3 Ti at 1.94–2.12 Å, 1 Na at 2.31 Å
O ×1 at 0.4547 0.0000 0.2595; neighbours 1 Ti at 1.70 Å, 1 Fe at 1.94 Å
O ×1 at 0.4372 0.0000 0.6936; neighbours 3 Fe at 1.99–2.11 Å, 1 Na at 2.11 Å, 1 Ca at 2.26 Å
O ×1 at 0.7270 0.0000 0.5014; neighbours 1 Fe at 1.97 Å, 2 Ti at 2.12 Å, 1 Ca at 2.29 Å
O ×1 at 0.9514 0.0000 0.2324; neighbours 2 Fe at 1.78–1.80 Å
Volume 313.5 Å³ per formula unit, formation energy -1382 kcal/mol

### NaCaYFeO6
Space group F-43m (No. 216), 40 atoms in the conventional cell
Cell: a = 7.961 Å
Na ×4 at 0.0000 0.5000 0.5000; neighbours 12 O at 2.82 Å
Ca ×4 at 0.0000 0.0000 0.5000; neighbours 12 O at 2.82 Å
Y ×4 at 0.7500 0.2500 0.7500; neighbours 6 O at 2.16 Å
Fe ×4 at 0.2500 0.2500 0.7500; neighbours 6 O at 1.82 Å
O ×24 at 0.9785 0.2500 0.2500; neighbours 1 Fe at 1.82 Å, 1 Y at 2.16 Å, 2 Na at 2.82 Å, 2 Ca at 2.82 Å
Volume 126.1 Å³ per formula unit, formation energy -489 kcal/mol